Crystal structures (calculated, machine-learned potential, ±0.05 eV per atom)

CrGaP2
Space group P-4m2 (No. 115), 4 atoms in the conventional cell
Cell: a = 3.852 Å, c = 5.399 Å
Cr ×1 at 0.5000 0.5000 0.0000
Ga ×1 at 0.0000 0.0000 0.5000
P ×2 at 0.5000 0.0000 0.7549
Volume 80.1 Å³ per formula unit, formation energy -0.47 eV per formula unit
Same arrangement of atoms: ZnSnP2, CuInTe2, ZnSnAs2, MnZnTe2

---

CrRu2Ga
Space group C2/m (No. 12), 8 atoms in the conventional cell
Cell: a = 8.564 Å, b = 2.750 Å, c = 4.669 Å, β = 101.74 °
Cr ×2 at 0.5000 0.5000 0.5000
Ga ×2 at 0.5000 0.0000 0.0000
Ru ×4 at 0.2452 0.5000 0.7444
Volume 53.8 Å³ per formula unit, formation energy -0.05 eV per formula unit

---

Cr4Ga6Se15
Space group Cm (No. 8), 50 atoms in the conventional cell
Cell: a = 6.548 Å, b = 11.303 Å, c = 15.655 Å, β = 100.10 °
Cr ×2 at 0.5768 0.0000 0.6906
Cr ×4 at 0.5782 0.6568 0.6896
Cr ×2 at 0.6871 0.0000 0.0872
Ga ×4 at 0.2994 0.1580 0.4501
Ga ×4 at 0.8203 0.1668 0.9299
Ga ×4 at 0.5617 0.1681 0.2468
Se ×2 at 0.8702 0.0000 0.6028
Se ×4 at 0.4922 0.1478 0.9724
Se ×4 at 0.3772 0.1680 0.6064
Se ×2 at 0.2800 0.0000 0.7769
Se ×2 at 0.1034 0.0000 0.3868
Se ×4 at 0.3837 0.6507 0.1995
Se ×2 at 0.9939 0.0000 0.0041
Se ×4 at 0.7804 0.1681 0.7739
Se ×4 at 0.6353 0.1546 0.4043
Se ×2 at 0.3872 0.0000 0.1745
Volume 570.4 Å³ per formula unit, formation energy -17.15 eV per formula unit

---

Cr3GaVSe8
Space group R3m (No. 160), 39 atoms in the conventional cell
Cell: a = 7.283 Å, c = 17.508 Å
V ×3 at 0.6667 0.3333 0.9367; neighbours 6 Se at 2.39–2.68 Å
Cr ×9 at 0.3531 0.1766 0.7956; neighbours 6 Se at 2.47–2.56 Å
Ga ×3 at 0.6667 0.3333 0.3379; neighbours 4 Se at 2.39–2.41 Å
Se ×3 at 0.6667 0.3333 0.2014; neighbours 1 Ga at 2.39 Å, 3 Cr at 2.56 Å
Se ×9 at 0.3650 0.1825 0.0446; neighbours 1 Ga at 2.41 Å, 2 Cr at 2.55 Å, 1 V at 2.68 Å
Se ×3 at 0.6667 0.3333 0.7115; neighbours 3 Cr at 2.47 Å
Se ×9 at 0.0049 0.5024 0.8749; neighbours 1 V at 2.39 Å, 2 Cr at 2.48 Å
Volume 268.1 Å³ per formula unit, formation energy −9.71 eV per formula unit
Same arrangement of atoms: MgCr3VS8

CrGaV3Se8
Space group R3m (No. 160), 39 atoms in the conventional cell
Cell: a = 7.090 Å, c = 17.778 Å
V ×9 at 0.7306 0.8653 0.4641; neighbours 6 Se at 2.40–2.68 Å, 2 V at 2.86 Å
Cr ×3 at 0.0000 0.0000 0.6176; neighbours 6 Se at 2.50–2.54 Å
Ga ×3 at 0.3333 0.6667 0.6604; neighbours 4 Se at 2.38–2.40 Å
Se ×3 at 0.0000 0.0000 0.3656; neighbours 3 V at 2.41 Å
Se ×9 at 0.3468 0.1734 0.5435; neighbours 2 V at 2.40 Å, 1 Cr at 2.50 Å
Se ×3 at 0.3333 0.6667 0.5267; neighbours 1 Ga at 2.38 Å, 3 V at 2.68 Å
Se ×9 at 0.0266 0.5133 0.3801; neighbours 1 Ga at 2.40 Å, 1 Cr at 2.54 Å, 2 V at 2.67 Å
Volume 258.0 Å³ per formula unit, formation energy −10.76 eV per formula unit

Zn3Cr12Ga2Se24
Space group I-4m2 (No. 119), 82 atoms in the conventional cell
Cell: a = 7.383 Å, c = 31.295 Å
Zn ×4 at 0.0000 0.5000 0.5831; neighbours 4 Se at 2.43 Å
Zn ×2 at 0.0000 0.0000 0.5000; neighbours 4 Se at 2.45 Å
Cr ×8 at 0.7362 0.5000 0.7925; neighbours 6 Se at 2.48–2.59 Å
Cr ×8 at 0.2467 0.0000 0.6273; neighbours 6 Se at 2.48–2.56 Å
Cr ×8 at 0.7496 0.5000 0.4580; neighbours 6 Se at 2.51–2.54 Å
Ga ×4 at 0.5000 0.5000 0.6691; neighbours 4 Se at 2.40–2.44 Å
Se ×8 at 0.7618 0.0000 0.7067; neighbours 3 Cr at 2.48 Å
Se ×8 at 0.2686 0.5000 0.5382; neighbours 1 Zn at 2.43 Å, 3 Cr at 2.51 Å
Se ×8 at 0.2696 0.5000 0.8719; neighbours 1 Zn at 2.44 Å, 3 Cr at 2.49 Å
Se ×8 at 0.2297 0.5000 0.7116; neighbours 1 Ga at 2.40 Å, 3 Cr at 2.55–2.59 Å
Se ×8 at 0.7307 0.0000 0.5458; neighbours 1 Zn at 2.45 Å, 3 Cr at 2.52–2.56 Å
Se ×8 at 0.2338 0.5000 0.3768; neighbours 1 Ga at 2.44 Å, 3 Cr at 2.54 Å
Volume 852.9 Å³ per formula unit, formation energy −31.60 eV per formula unit
Same arrangement of atoms: Co3Cr12Ga2S24

ZnCr5GaSe10
Space group I-4m2 (No. 119), 136 atoms in the conventional cell
Cell: a = 7.378 Å, c = 52.145 Å
Zn ×2 at 0.0000 0.5000 0.7500; neighbours 4 Se at 2.43 Å
Zn ×4 at 0.0000 0.5000 0.5499; neighbours 4 Se at 2.43 Å
Zn ×2 at 0.0000 0.0000 0.5000; neighbours 4 Se at 2.45 Å
Cr ×8 at 0.2467 0.0000 0.5765; neighbours 6 Se at 2.49–2.56 Å
Cr ×8 at 0.7496 0.5000 0.4748; neighbours 6 Se at 2.51–2.54 Å
Cr ×8 at 0.7360 0.5000 0.8754; neighbours 6 Se at 2.48–2.59 Å
Cr ×8 at 0.2464 0.0000 0.7763; neighbours 6 Se at 2.48–2.59 Å
Cr ×8 at 0.7365 0.5000 0.6756; neighbours 6 Se at 2.48–2.58 Å
Ga ×4 at 0.5000 0.5000 0.8009; neighbours 4 Se at 2.40–2.44 Å
Ga ×4 at 0.5000 0.5000 0.6015; neighbours 4 Se at 2.40–2.43 Å
Se ×8 at 0.2685 0.5000 0.5229; neighbours 1 Zn at 2.43 Å, 3 Cr at 2.51 Å
Se ×8 at 0.2694 0.5000 0.9230; neighbours 1 Zn at 2.44 Å, 3 Cr at 2.49 Å
Se ×8 at 0.7615 0.0000 0.8238; neighbours 3 Cr at 2.48 Å
Se ×8 at 0.2695 0.5000 0.7232; neighbours 1 Zn at 2.43 Å, 3 Cr at 2.48 Å
Se ×8 at 0.7615 0.0000 0.6241; neighbours 3 Cr at 2.48 Å
Se ×8 at 0.7309 0.0000 0.5275; neighbours 1 Zn at 2.45 Å, 3 Cr at 2.52–2.56 Å
Se ×8 at 0.2339 0.5000 0.4260; neighbours 1 Ga at 2.43 Å, 3 Cr at 2.54 Å
Se ×8 at 0.2304 0.5000 0.8267; neighbours 1 Ga at 2.40 Å, 3 Cr at 2.55–2.58 Å
Se ×8 at 0.7331 0.0000 0.7267; neighbours 1 Ga at 2.44 Å, 3 Cr at 2.55–2.59 Å
Se ×8 at 0.2299 0.5000 0.6271; neighbours 1 Ga at 2.40 Å, 3 Cr at 2.54–2.59 Å
Volume 354.8 Å³ per formula unit, formation energy −12.99 eV per formula unit

CrTc2Ga
Space group Imm2 (No. 44), 8 atoms in the conventional cell
Cell: a = 3.067 Å, b = 4.116 Å, c = 8.566 Å
Cr ×2 at 0.5000 0.5000 0.8712; neighbours 8 Tc at 2.57–3.02 Å, 4 Ga at 2.63–2.97 Å, 2 Cr at 3.07 Å
Ga ×2 at 0.0000 0.5000 0.1211; neighbours 8 Tc at 2.57–2.93 Å, 4 Cr at 2.63–2.97 Å
Tc ×2 at 0.5000 0.0000 0.1296; neighbours 4 Ga at 2.57 Å, 4 Cr at 2.58–3.02 Å, 6 Tc at 2.64–3.07 Å
Tc ×2 at 0.0000 0.0000 0.8782; neighbours 4 Cr at 2.57 Å, 6 Tc at 2.64–3.07 Å, 4 Ga at 2.68–2.93 Å
Volume 54.1 Å³ per formula unit, formation energy −0.46 eV per formula unit

GdCrO3
Space group Pnma (No. 62), 20 atoms in the conventional cell
Cell: a = 5.523 Å, b = 7.570 Å, c = 5.288 Å
Gd ×4 at 0.9380 0.2500 0.5152; neighbours 9 O at 2.26–3.12 Å
Cr ×4 at 0.5000 0.0000 0.5000; neighbours 6 O at 1.97–1.99 Å
O ×8 at 0.2992 0.9493 0.1973; neighbours 2 Cr at 1.98 Å, 3 Gd at 2.30–2.65 Å
O ×4 at 0.4695 0.7500 0.5979; neighbours 2 Cr at 1.97 Å, 3 Gd at 2.26–3.12 Å
Volume 55.3 Å³ per formula unit, formation energy −15.87 eV per formula unit

Sr2GdCrO6
Space group Fm-3m (No. 225), 40 atoms in the conventional cell
Cell: a = 8.115 Å
Sr ×8 at 0.7500 0.2500 0.7500; neighbours 12 O at 2.87 Å
Gd ×4 at 0.5000 0.5000 0.5000; neighbours 6 O at 2.20 Å
Cr ×4 at 0.5000 0.5000 0.0000; neighbours 6 O at 1.86 Å
O ×24 at 0.7288 0.0000 0.5000; neighbours 1 Cr at 1.86 Å, 1 Gd at 2.20 Å, 4 Sr at 2.87 Å
Volume 133.6 Å³ per formula unit, formation energy −28.36 eV per formula unit
Same arrangement of atoms: Cs2AgNdF6, Cs2NaInCl6, Ba2DyUO6, Sr2CeSnO6

GdCr2Si2
Space group I4/mmm (No. 139), 10 atoms in the conventional cell
Cell: a = 3.905 Å, c = 10.706 Å
Gd ×2 at 0.0000 0.0000 0.0000; neighbours 8 Si at 3.02 Å, 8 Cr at 3.31 Å, 4 Gd at 3.91 Å
Cr ×4 at 0.5000 0.0000 0.7500; neighbours 4 Si at 2.44 Å, 4 Cr at 2.76 Å, 4 Gd at 3.31 Å
Si ×4 at 0.0000 0.0000 0.6141; neighbours 4 Cr at 2.44 Å, 1 Si at 2.44 Å, 4 Gd at 3.02 Å
Volume 81.7 Å³ per formula unit, formation energy −2.37 eV per formula unit
Same arrangement of atoms: YbCr2Si2, CeCr2Si2, LaMn2Ge2, SmAg2Ge2